Relaxed crystal structure (computed, ±0.03 eV per atom)

Rb2TiSi6O15
Space group Cc (No. 9), 96 atoms in the conventional cell
Cell: a = 12.676 Å, b = 7.288 Å, c = 15.026 Å, β = 105.01 °
Rb ×4; neighbours 12 O at 2.92–3.60 Å
Rb ×4; neighbours 10 O at 2.91–3.71 Å
Ti ×4; neighbours 6 O at 1.92–1.98 Å
Si ×4; neighbours 4 O at 1.58–1.63 Å
Si ×4; neighbours 4 O at 1.59–1.63 Å
Si ×4; neighbours 4 O at 1.59–1.64 Å
Si ×4; neighbours 4 O at 1.58–1.63 Å
Si ×4; neighbours 4 O at 1.59–1.64 Å
Si ×4; neighbours 4 O at 1.59–1.65 Å
O ×4; neighbours 1 Si at 1.59 Å, 1 Ti at 1.98 Å, 2 Rb at 2.91–3.04 Å
O ×4; neighbours 1 Si at 1.58 Å, 1 Ti at 1.93 Å, 2 Rb at 2.92–3.34 Å
O ×4; neighbours 1 Si at 1.59 Å, 1 Ti at 1.97 Å, 1 Rb at 3.11 Å
O ×4; neighbours 1 Si at 1.58 Å, 1 Ti at 1.92 Å, 2 Rb at 2.99–3.55 Å
O ×4; neighbours 2 Si at 1.62 Å, 1 Rb at 3.58 Å
O ×4; neighbours 1 Si at 1.59 Å, 1 Ti at 1.92 Å, 2 Rb at 2.96–3.29 Å
O ×4; neighbours 2 Si at 1.63 Å, 2 Rb at 3.13–3.71 Å
O ×4; neighbours 2 Si at 1.63 Å, 2 Rb at 3.00–3.32 Å
O ×4; neighbours 2 Si at 1.61 Å, 1 Rb at 3.42 Å
O ×4; neighbours 1 Si at 1.59 Å, 1 Ti at 1.95 Å, 1 Rb at 2.93 Å
O ×4; neighbours 2 Si at 1.63 Å, 1 Rb at 3.09 Å
O ×4; neighbours 2 Si at 1.61 Å
O ×4; neighbours 2 Si at 1.62 Å, 1 Rb at 3.22 Å
O ×4; neighbours 2 Si at 1.64 Å, 2 Rb at 2.99–3.54 Å
O ×4; neighbours 2 Si at 1.61 Å, 2 Rb at 3.06–3.60 Å
Volume 335.2 Å³ per formula unit, formation energy −74.72 eV per formula unit